# Crystal structures (calculated, machine-learned potential, ±0.7 kcal/mol per atom)

### CsZnVP6O18
Space group P1 (No. 1), 27 atoms in the conventional cell
Cell: a = 6.310 Å, b = 8.380 Å, c = 8.408 Å, α = 104.43 °, β = 103.99 °, γ = 103.96 °
Cs ×1 at 0.4593 0.0431 0.0548; neighbours 11 O at 3.02–3.97 Å
V ×1 at 0.9976 0.2175 0.7778; neighbours 6 O at 1.98–2.02 Å
Zn ×1 at 0.9938 0.7771 0.2198; neighbours 6 O at 2.02–2.08 Å
P ×1 at 0.9028 0.8131 0.5902; neighbours 4 O at 1.47–1.59 Å
P ×1 at 0.9045 0.5918 0.8149; neighbours 4 O at 1.47–1.60 Å
P ×1 at 0.1000 0.1872 0.4078; neighbours 4 O at 1.47–1.60 Å
P ×1 at 0.0963 0.4085 0.1832; neighbours 4 O at 1.47–1.60 Å
P ×1 at 0.4985 0.7206 0.2848; neighbours 4 O at 1.47–1.60 Å
P ×1 at 0.5007 0.2864 0.7173; neighbours 4 O at 1.49–1.58 Å
O ×1 at 0.9048 0.6459 0.6475; neighbours 2 P at 1.58 Å
O ×1 at 0.0906 0.3527 0.3507; neighbours 2 P at 1.59 Å, 1 Cs at 3.97 Å
O ×1 at 0.0541 0.8265 0.4824; neighbours 1 P at 1.47 Å, 1 Zn at 2.06 Å
O ×1 at 0.0406 0.4685 0.8182; neighbours 1 P at 1.49 Å, 1 V at 1.98 Å
O ×1 at 0.9563 0.1777 0.5248; neighbours 1 P at 1.49 Å, 1 V at 2.01 Å
O ×1 at 0.9383 0.5116 0.1641; neighbours 1 P at 1.47 Å, 1 Zn at 2.08 Å
O ×1 at 0.3409 0.8250 0.2770; neighbours 1 P at 1.47 Å, 1 Zn at 2.04 Å, 1 Cs at 3.02 Å
O ×1 at 0.3358 0.2660 0.8167; neighbours 1 P at 1.49 Å, 1 V at 2.00 Å, 1 Cs at 3.15 Å
O ×1 at 0.6613 0.1832 0.7357; neighbours 1 P at 1.49 Å, 1 V at 2.00 Å, 1 Cs at 3.56 Å
O ×1 at 0.6533 0.7358 0.1789; neighbours 1 P at 1.48 Å, 1 Zn at 2.02 Å, 1 Cs at 3.39 Å
O ×1 at 0.9572 0.9675 0.7472; neighbours 1 P at 1.50 Å, 1 V at 1.99 Å, 1 Cs at 3.37 Å
O ×1 at 0.9740 0.7494 0.9655; neighbours 1 P at 1.47 Å, 1 Zn at 2.06 Å, 1 Cs at 3.21 Å
O ×1 at 0.0463 0.0379 0.2519; neighbours 1 P at 1.47 Å, 1 Zn at 2.07 Å, 2 Cs at 3.41–3.69 Å
O ×1 at 0.0544 0.2516 0.0328; neighbours 1 P at 1.50 Å, 1 V at 2.02 Å, 2 Cs at 3.42–3.81 Å
O ×1 at 0.6389 0.7628 0.4841; neighbours 2 P at 1.58–1.60 Å
O ×1 at 0.6382 0.4863 0.7705; neighbours 2 P at 1.58–1.60 Å
O ×1 at 0.3669 0.2417 0.5183; neighbours 2 P at 1.58–1.60 Å
O ×1 at 0.3598 0.5192 0.2377; neighbours 2 P at 1.58–1.60 Å
Volume 395.7 Å³ per formula unit, formation energy -1541 kcal/mol

---

### LiFePO4
Space group P1 (No. 1), 84 atoms in the conventional cell
Cell: a = 10.074 Å, b = 10.372 Å, c = 11.096 Å, α = 89.36 °, β = 89.90 °, γ = 62.02 °
Li: neighbours 4 to 5 O at 1.86–2.26 Å
Fe: neighbours 4 to 5 O at 1.90–2.35 Å
P: neighbours 4 O at 1.51–1.57 Å
O: neighbours 1 P at 1.51–1.57 Å, 0 to 2 Li at 1.86–2.26 Å, 1 to 2 Fe at 1.90–2.35 Å
Volume 85.3 Å³ per formula unit, formation energy -368 kcal/mol